Crystal structures (computed, machine-learned potential, ±0.03 eV/atom)

### BaSrI4
Space group P2_1 (No. 4), 12 atoms in the conventional cell
Cell: a = 6.232 Å, b = 8.012 Å, c = 11.510 Å, β = 99.56 °
Ba ×2 at 0.2776 0.9123 0.6322; neighbours 8 I at 3.44–3.93 Å
Sr ×2 at 0.1247 0.0053 0.1760; neighbours 6 I at 3.19–3.33 Å
I ×2 at 0.3534 0.4996 0.7590; neighbours 2 Sr at 3.19–3.21 Å, 1 Ba at 3.61 Å
I ×2 at 0.9371 0.3825 0.0918; neighbours 2 Sr at 3.20–3.33 Å, 1 Ba at 3.65 Å
I ×2 at 0.2000 0.6903 0.3576; neighbours 1 Sr at 3.26 Å, 3 Ba at 3.59–3.93 Å
I ×2 at 0.2305 0.2198 0.4210; neighbours 1 Sr at 3.27 Å, 3 Ba at 3.44–3.57 Å
Volume 283.3 Å³ per formula unit, formation energy -1.939 eV/atom

### Ba6Sr11I34
Space group P-1 (No. 2), 51 atoms in the conventional cell
Cell: a = 11.158 Å, b = 14.852 Å, c = 15.866 Å, α = 84.32 °, β = 72.69 °, γ = 72.73 °
Ba ×2 at 0.7536 0.9790 0.6396; neighbours 8 I at 3.44–3.89 Å
Ba ×2 at 0.8662 0.3447 0.3486; neighbours 7 I at 3.38–3.58 Å
Ba ×2 at 0.4236 0.8211 0.0325; neighbours 7 I at 3.38–3.77 Å
Sr ×1 at 0.0000 0.5000 0.0000; neighbours 6 I at 3.18–3.32 Å
Sr ×2 at 0.1722 0.1759 0.0083; neighbours 6 I at 3.19–3.26 Å
Sr ×2 at 0.8371 0.0223 0.2702; neighbours 6 I at 3.18–3.32 Å
Sr ×2 at 0.4765 0.3756 0.6989; neighbours 7 I at 3.26–3.77 Å
Sr ×2 at 0.6450 0.7287 0.5383; neighbours 6 I at 3.20–3.29 Å
Sr ×2 at 0.0668 0.6913 0.2804; neighbours 6 I at 3.15–3.38 Å
I ×2 at 0.2034 0.9747 0.9290; neighbours 2 Sr at 3.24–3.32 Å, 1 Ba at 3.50 Å
I ×2 at 0.5535 0.1884 0.5790; neighbours 2 Sr at 3.20–3.28 Å, 1 Ba at 3.48 Å
I ×2 at 0.2256 0.5218 0.8284; neighbours 2 Sr at 3.18–3.26 Å, 1 Ba at 3.50 Å
I ×2 at 0.3939 0.1961 0.8278; neighbours 2 Sr at 3.23–3.37 Å, 1 Ba at 3.38 Å
I ×2 at 0.9225 0.2018 0.1769; neighbours 2 Sr at 3.18–3.19 Å, 1 Ba at 3.41 Å
I ×2 at 0.4732 0.9187 0.6511; neighbours 2 Sr at 3.19–3.26 Å, 1 Ba at 3.45 Å
I ×2 at 0.4656 0.5890 0.6061; neighbours 2 Sr at 3.20–3.34 Å, 1 Ba at 3.40 Å
I ×2 at 0.9107 0.1065 0.4276; neighbours 1 Sr at 3.31 Å, 3 Ba at 3.44–3.89 Å
I ×2 at 0.7857 0.3693 0.5730; neighbours 2 Sr at 3.15–3.41 Å, 1 Ba at 3.43 Å
I ×2 at 0.0337 0.6823 0.0857; neighbours 3 Sr at 3.24–3.31 Å
I ×2 at 0.6254 0.3809 0.8468; neighbours 2 Sr at 3.27–3.34 Å, 1 Ba at 3.49 Å
I ×2 at 0.8341 0.8543 0.4205; neighbours 3 Sr at 3.27–3.38 Å, 1 Ba at 3.84 Å
I ×2 at 0.2475 0.3524 0.0620; neighbours 2 Sr at 3.24–3.32 Å, 1 Ba at 3.77 Å
I ×2 at 0.8282 0.5877 0.3729; neighbours 3 Sr at 3.29–3.77 Å, 1 Ba at 3.55 Å
I ×2 at 0.3736 0.0576 0.1187; neighbours 1 Sr at 3.26 Å, 3 Ba at 3.53–3.72 Å
I ×2 at 0.8551 0.1085 0.7775; neighbours 2 Sr at 3.31 Å, 2 Ba at 3.60–3.66 Å
I ×2 at 0.8086 0.7297 0.6739; neighbours 1 Sr at 3.21 Å, 2 Ba at 3.38–3.58 Å
Volume 2397.0 Å³ per formula unit, formation energy -1.928 eV/atom

### BaSr2I6
Space group P2_1/c (No. 14), 18 atoms in the conventional cell
Cell: a = 7.982 Å, b = 8.220 Å, c = 13.395 Å, β = 117.05 °
Ba ×2 at 0.5000 0.0000 0.5000; neighbours 6 I at 3.35–3.41 Å
Sr ×4 at 0.1684 0.6101 0.2201; neighbours 7 I at 3.29–3.70 Å
I ×4 at 0.2141 0.3323 0.4099; neighbours 2 Sr at 3.29–3.31 Å, 1 Ba at 3.41 Å
I ×4 at 0.0919 0.8070 0.4312; neighbours 3 Sr at 3.29–3.70 Å, 1 Ba at 3.35 Å
I ×4 at 0.5740 0.4311 0.2631; neighbours 2 Sr at 3.29–3.36 Å, 1 Ba at 3.35 Å
Volume 391.4 Å³ per formula unit, formation energy -1.930 eV/atom

### BaSr2I6
Space group C2/c (No. 15), 36 atoms in the conventional cell
Cell: a = 17.974 Å, b = 8.244 Å, c = 11.829 Å, β = 113.76 °
Ba ×4 at 0.0000 0.9523 0.2500; neighbours 8 I at 3.46–3.68 Å
Sr ×8 at 0.3548 0.0568 0.8715; neighbours 6 I at 3.22–3.33 Å
I ×8 at 0.3123 0.6374 0.1860; neighbours 2 Sr at 3.22 Å, 1 Ba at 3.50 Å
I ×8 at 0.0296 0.7593 0.9906; neighbours 2 Sr at 3.32 Å, 2 Ba at 3.58–3.68 Å
I ×8 at 0.1438 0.3516 0.8628; neighbours 2 Sr at 3.22–3.25 Å, 1 Ba at 3.46 Å
Volume 401.1 Å³ per formula unit, formation energy -1.985 eV/atom

### BaSrI4
Space group Pnma (No. 62), 24 atoms in the conventional cell
Cell: a = 10.105 Å, b = 10.989 Å, c = 11.005 Å
Ba ×4 at 0.4976 0.2500 0.2494; neighbours 6 I at 3.39–3.41 Å
Sr ×4 at 0.2464 0.2500 0.7499; neighbours 6 I at 3.24–3.28 Å
I ×8 at 0.5035 0.5599 0.2510; neighbours 2 Sr at 3.28 Å, 1 Ba at 3.41 Å
I ×4 at 0.2528 0.7500 0.5443; neighbours 1 Sr at 3.24 Å, 2 Ba at 3.39 Å
I ×4 at 0.2481 0.2500 0.4556; neighbours 1 Sr at 3.24 Å, 2 Ba at 3.39 Å
Volume 305.5 Å³ per formula unit, formation energy -1.959 eV/atom

### Ba2SrI6
Space group P321 (No. 150), 27 atoms in the conventional cell
Cell: a = 13.160 Å, c = 8.099 Å
Ba ×3 at 0.0000 0.5897 0.5000; neighbours 8 I at 3.37–3.79 Å
Ba ×3 at 0.0000 0.2709 0.0000; neighbours 8 I at 3.41–4.12 Å
Sr ×2 at 0.3333 0.6667 0.9001; neighbours 6 I at 3.20–3.24 Å
Sr ×1 at 0.0000 0.0000 0.5000; neighbours 6 I at 3.26 Å
I ×6 at 0.0380 0.8286 0.2486; neighbours 1 Sr at 3.26 Å, 3 Ba at 3.41–4.12 Å
I ×6 at 0.2762 0.8268 0.6556; neighbours 1 Sr at 3.24 Å, 3 Ba at 3.63–3.79 Å
I ×6 at 0.1281 0.5462 0.1678; neighbours 1 Sr at 3.20 Å, 2 Ba at 3.37–3.42 Å
Volume 405.0 Å³ per formula unit, formation energy -1.996 eV/atom